Relaxed crystal structures (calculated, machine-learned potential, ±0.03 eV per atom)

### Li2CoP4O12
Space group P2_1/c (No. 14), 38 atoms in the conventional cell
Cell: a = 7.335 Å, b = 8.867 Å, c = 8.485 Å, β = 123.58 °
Li ×4; neighbours 4 O at 1.83–2.21 Å
Co ×2; neighbours 6 O at 2.08–2.14 Å
P ×4; neighbours 4 O at 1.47–1.60 Å
P ×4; neighbours 4 O at 1.49–1.59 Å
O ×4; neighbours 1 P at 1.47 Å, 1 Li at 1.83 Å
O ×4; neighbours 1 P at 1.49 Å, 1 Co at 2.14 Å, 1 Li at 2.21 Å
O ×4; neighbours 1 P at 1.49 Å, 1 Co at 2.08 Å, 1 Li at 2.08 Å
O ×4; neighbours 2 P at 1.56–1.57 Å
O ×4; neighbours 2 P at 1.59 Å
O ×4; neighbours 1 P at 1.49 Å, 1 Li at 2.01 Å, 1 Co at 2.08 Å
Volume 229.9 Å³ per formula unit, formation energy -45.26 eV per formula unit

---

### Li2CoP2O7
Space group P-1 (No. 2), 24 atoms in the conventional cell
Cell: a = 4.978 Å, b = 6.778 Å, c = 8.665 Å, α = 112.01 °, β = 91.74 °, γ = 109.15 °
Li ×2; neighbours 4 O at 1.95–2.09 Å
Li ×2; neighbours 5 O at 2.00–2.38 Å
Co ×2; neighbours 5 O at 2.02–2.12 Å
P ×2; neighbours 4 O at 1.50–1.58 Å
P ×2; neighbours 4 O at 1.51–1.61 Å
O ×2; neighbours 1 P at 1.52 Å, 1 Co at 2.02 Å, 1 Li at 2.38 Å
O ×2; neighbours 1 P at 1.50 Å, 1 Co at 2.04 Å, 1 Li at 2.06 Å
O ×2; neighbours 1 P at 1.54 Å, 2 Li at 1.96–2.10 Å, 1 Co at 2.12 Å
O ×2; neighbours 1 P at 1.52 Å, 1 Li at 1.95 Å, 1 Co at 2.06 Å
O ×2; neighbours 1 P at 1.52 Å, 3 Li at 1.98–2.09 Å
O ×2; neighbours 2 P at 1.58–1.61 Å
O ×2; neighbours 1 P at 1.51 Å, 1 Li at 2.00 Å, 1 Co at 2.08 Å
Volume 126.1 Å³ per formula unit, formation energy -28.58 eV per formula unit